T2Mo3O12 in Pba2 (No. 32): T = Pr, Eu, Gd, Tb, Dy and Ho (calculated, from a machine-learned potential, ±0.7 kcal/mol per atom)

compound	a (Å)	b (Å)	c (Å)	volume per formula unit (Å³)	formation energy from the elements (kcal/mol)
Pr2Mo3O12	10.462	10.536	10.880	299.8	-1019
Eu2Mo3O12	10.366	10.416	10.714	289.2	-979
Gd2Mo3O12	10.320	10.370	10.682	285.8	-1022
Tb2Mo3O12	10.288	10.333	10.635	282.7	-1025
Dy2Mo3O12	10.270	10.312	10.592	280.4	-1029
Ho2Mo3O12	10.243	10.281	10.557	277.9	-1031


T2MoO6 in C2/c (No. 15): T = Pr, Sm, Eu, Gd, Tb, Dy, Ho, Er, Tm and Lu

compound  a (Å)   b (Å)   c (Å)  β (°)  volume per formula unit (Å³)  T–O distance (Å)  formation energy from the elements (kcal/mol)
Pr2MoO6   16.701  11.365  5.515  107.9  124.5                         2.25              -650
Sm2MoO6   16.505  11.192  5.432  108.0  119.3                         2.22              -651
Eu2MoO6   16.484  11.155  5.414  108.1  118.3                         2.20              -611
Gd2MoO6   16.413  11.107  5.389  108.1  116.7                         2.20              -653
Tb2MoO6   16.334  11.038  5.357  108.1  114.8                         2.18              -657
Dy2MoO6   16.298  11.002  5.337  108.2  113.6                         2.17              -659
Ho2MoO6   16.250  10.961  5.316  108.3  112.4                         2.16              -661
Er2MoO6   16.211  10.928  5.298  108.3  111.4                         2.15              -663
Tm2MoO6   16.176  10.886  5.279  108.4  110.2                         2.14              -661
Lu2MoO6   16.127  10.825  5.246  108.6  108.5                         2.12              -658


G2Nb2S7O30 in P2_1 (No. 4): G = Pr, Nd, Sm, Gd, Dy, Ho and Er

- Pr2Nb2S7O30: a 7.123 Å, b 12.805 Å, c 12.923 Å, β 90.8 °, energy of formation -1856 kcal/mol
- Nd2Nb2S7O30: a 7.101 Å, b 12.760 Å, c 12.888 Å, β 90.8 °, energy of formation -1859 kcal/mol
- Sm2Nb2S7O30: a 7.059 Å, b 12.702 Å, c 12.842 Å, β 90.8 °, energy of formation -1858 kcal/mol
- Gd2Nb2S7O30: a 7.026 Å, b 12.652 Å, c 12.797 Å, β 90.8 °, energy of formation -1858 kcal/mol
- Dy2Nb2S7O30: a 6.987 Å, b 12.583 Å, c 12.747 Å, β 90.8 °, energy of formation -1863 kcal/mol
- Ho2Nb2S7O30: a 6.972 Å, b 12.555 Å, c 12.727 Å, β 90.9 °, energy of formation -1863 kcal/mol
- Er2Nb2S7O30: a 6.958 Å, b 12.525 Å, c 12.719 Å, β 90.8 °, energy of formation -1864 kcal/mol